Crystal structure (computed, ±3 kJ/mol per atom)

Li3Fe5O8
Space group Cmcm (No. 63), 128 atoms in the conventional cell
Cell: a = 11.815 Å, b = 11.849 Å, c = 8.204 Å
Li ×8 at 0.2515 0.8786 0.2500; neighbours 6 O at 2.06–2.20 Å
Li ×8 at 0.3738 0.0000 0.0000; neighbours 6 O at 2.05–2.16 Å
Li ×4 at 0.0000 0.1198 0.7500; neighbours 6 O at 2.03–2.21 Å
Li ×4 at 0.0000 0.1202 0.2500; neighbours 6 O at 2.07–2.14 Å
Fe ×4 at 0.0000 0.6192 0.2500; neighbours 6 O at 1.99–2.07 Å
Fe ×8 at 0.2511 0.8822 0.7500; neighbours 6 O at 1.98–2.14 Å
Fe ×4 at 0.0000 0.6223 0.7500; neighbours 6 O at 2.08–2.14 Å
Fe ×16 at 0.1243 0.7521 0.9977; neighbours 6 O at 2.02–2.07 Å
Fe ×8 at 0.8772 0.0000 0.0000; neighbours 6 O at 2.05–2.16 Å
O ×8 at 0.1252 0.7417 0.2500; neighbours 4 Fe at 2.07 Å, 2 Li at 2.20 Å
O ×8 at 0.3774 0.0045 0.2500; neighbours 3 Fe at 1.99–2.09 Å, 3 Li at 2.05–2.11 Å
O ×8 at 0.0000 0.6314 0.0030; neighbours 4 Fe at 2.03–2.08 Å, 2 Li at 2.16 Å
O ×8 at 0.1273 0.7509 0.7500; neighbours 4 Fe at 2.03–2.14 Å, 2 Li at 2.10–2.14 Å
O ×16 at 0.2499 0.8691 0.9955; neighbours 4 Fe at 2.02–2.16 Å, 2 Li at 2.09–2.13 Å
O ×8 at 0.0000 0.1307 0.9972; neighbours 4 Fe at 2.02–2.12 Å, 2 Li at 2.03–2.08 Å
O ×8 at 0.8703 0.9970 0.7500; neighbours 3 Fe at 1.98–2.05 Å, 3 Li at 2.06–2.11 Å
Volume 143.6 Å³ per formula unit, formation energy -2827 kJ/mol

Crystal structures (±0.05 eV/atom)

AgGaTe2
Space group I-42d (No. 122), 16 atoms in the conventional cell
Cell: a = 6.290 Å, c = 12.032 Å
Ga ×4 at 0.0000 0.5000 0.2500; neighbours 4 Te at 2.62 Å
Ag ×4 at 0.5000 0.0000 0.2500; neighbours 4 Te at 2.76 Å
Te ×8 at 0.7689 0.7500 0.1250; neighbours 2 Ga at 2.62 Å, 2 Ag at 2.76 Å
Volume 119.0 Å³ per formula unit, formation energy -0.341 eV/atom
Same arrangement of atoms: CdGeP2, LiOsN2, AlFeN2, CuAlS2

---

Na2PdH4
Space group I4/mmm (No. 139), 14 atoms in the conventional cell
Cell: a = 5.262 Å, c = 6.493 Å
Na ×4 at 0.5000 0.0000 0.7500; neighbours 8 H at 2.48 Å
H ×8 at 0.2199 0.2199 0.0000; neighbours 1 Pd at 1.64 Å, 4 Na at 2.48 Å
Pd ×2 at 0.5000 0.5000 0.5000; neighbours 4 H at 1.64 Å
Volume 89.9 Å³ per formula unit, formation energy -0.266 eV/atom
Same arrangement of atoms: Na2PtH4, K2PdH4

---

Li3CuF6
Space group R-3 (No. 148), 60 atoms in the conventional cell
Cell: a = 8.307 Å, c = 9.858 Å
Li ×18 at 0.3750 0.4417 0.3767; neighbours 6 F at 1.91–2.17 Å
Cu ×3 at 0.6667 0.3333 0.3333; neighbours 6 F at 1.87 Å
Cu ×3 at 0.3333 0.6667 0.1667; neighbours 6 F at 1.86 Å
F ×18 at 0.9766 0.1755 0.1030; neighbours 1 Cu at 1.87 Å, 3 Li at 1.91–2.17 Å
F ×18 at 0.1669 0.4809 0.2831; neighbours 1 Cu at 1.86 Å, 3 Li at 1.96–2.12 Å
Volume 98.2 Å³ per formula unit, formation energy -2.514 eV/atom
Same arrangement of atoms: Mg3TeO6, Gd3YO6, Li3FeF6, Mn3WO6

---

SmRe4Si2
Space group P4_2/mnm (No. 136), 14 atoms in the conventional cell
Cell: a = 7.402 Å, c = 4.097 Å
Sm ×2 at 0.5000 0.5000 0.0000; neighbours 6 Si at 3.00–3.04 Å, 12 Re at 3.23–3.33 Å, 2 Sm at 4.10 Å
Re ×8 at 0.5927 0.1574 0.5000; neighbours 3 Si at 2.45–2.55 Å, 6 Re at 2.62–2.80 Å, 3 Sm at 3.23–3.33 Å
Si ×4 at 0.7098 0.7098 0.5000; neighbours 6 Re at 2.45–2.55 Å, 3 Sm at 3.00–3.04 Å
Volume 112.2 Å³ per formula unit, formation energy -0.439 eV/atom
Same arrangement of atoms: DyNi4As2, ScNi4As2, ZrFe4P2, ErNi4As2